Mixtures of solids and their lowest-energy products at 0 K (computed)

Sm2O3 + 2 Sc = 2 Sm + Sc2O3
Formation energies (kJ/mol): Sm2O3 -1818; Sc 0; Sm 0; Sc2O3 -1923.
ΔE = 2×(0) + 1×(-1923) − 1×(-1818) − 2×(0) = -105 ± 13 kJ/mol

4 SnF2 + 4 CoF3 = 3 CoF2 + Sn3F8 + CoSnF6
Formation energies (kJ/mol): SnF2 -682.3; CoF3 -787.5; CoF2 -673.1; Sn3F8 -2690.7; CoSnF6 -1984.4.
ΔE = 3×(-673.1) + 1×(-2690.7) + 1×(-1984.4) − 4×(-682.3) − 4×(-787.5) ≈ -815 ± 20 kJ/mol

Ca3N2 + 2 Ho = 3 Ca + 2 HoN
Formation energies (kJ/mol): Ca3N2 -406.8; Ho 0.0; Ca 0.0; HoN -369.2.
ΔE = 3×(0.0) + 2×(-369.2) − 1×(-406.8) − 2×(0.0) ≈ -332 ± 60 kJ/mol

SrSe + MoSe2: no products of lower energy found

Sc2S3 + ZrS2: no products of lower energy found

Sm2S3 + Ag: no products of lower energy found

Numbers of O neighbours of Sm, 1628 sites with O alone

- 6: share 19%
- 7: share 13%
- 8: share 33%
- 9: share 17%
- 10: share 7%
- 12: share 8%
- other: share 3%

Isostructural SmMO3, M = Cr, Mn, Fe, Co, Ni and Cu, Pm-3m (No. 221) (±3 kJ/mol per atom)

compound: SmCrO3, SmMnO3, SmFeO3, SmCoO3, SmNiO3, SmCuO3
a (Å): 3.804, 3.813, 3.843, 3.713, 3.735, 3.764
M–O distance (Å): 1.90, 1.91, 1.92, 1.86, 1.87, 1.88
formation energy (kJ/mol): -1444, -1365, -1261, -1172, -1145, -1016

Mixtures of solids and their lowest-energy products at 0 K

Sm2O3 + Tc: no products of lower energy found
NiTe + BaTe: no products of lower energy found
2 La2O3 + 3 Th = 4 La + 3 ThO2   -1.23 ± 0.3 eV
HgS + Np2S5: no products of lower energy found

Isostructural Sm4E6O, E = Cl, Br and I, P6_3mc (No. 186)

| compound | a (Å) | c (Å) | volume per formula unit (Å³) | E–Sm distance (Å) | energy of formation (kJ/mol) |
| --- | --- | --- | --- | --- | --- |
| Sm4Cl6O | 9.386 | 7.129 | 271.9 | 2.94 | -3033 |
| Sm4Br6O | 9.758 | 7.473 | 308.1 | 3.08 | -2670 |
| Sm4I6O | 10.333 | 7.988 | 369.3 | 3.28 | -2240 |

Crystal structures of Sm2O (±0.5 kcal/mol)

1) P4/mmm, 60.4 Å³ per formula unit, relative energy 0.0 kcal/mol
   Sm: 2 O at 2.43 Å
   Sm: 4 O at 2.49 Å
   O: 6 Sm at 2.43–2.49 Å
2) I4_1/amd, 62.8 Å³ per formula unit, relative energy 0.4 kcal/mol
   Sm: 3 O at 2.44–2.49 Å
   O: 6 Sm at 2.44–2.49 Å